## Polymorphs of Ni2H (computed, ±0.5 kcal/mol)

A) P-3m1, 23.3 Å³ per formula unit, relative energy 0.0 kcal/mol; a = 2.535 Å, c = 4.187 Å
   Ni (0.333, 0.667, 0.259): 3 H at 1.82 Å
   H (0.000, 0.000, 0.000): 6 Ni at 1.82 Å

B) R-3m, 23.3 Å³ per formula unit, relative energy 0.0 kcal/mol; a = 2.543 Å, c = 12.471 Å
   Ni (0.000, 0.000, 0.253): 3 H at 1.82 Å
   H (0.333, 0.667, 0.167): 6 Ni at 1.82 Å


## Polymorphs of Ni2MnN2 (±7 meV/atom)

a) P-3m1, 46.6 Å³ per formula unit, relative energy 79 meV/atom; a = 2.872 Å, c = 6.529 Å
   Mn (0.000, 0.000, 0.000): 6 N at 2.03 Å
   Ni (0.667, 0.333, 0.654): 3 N at 1.98 Å
   N (0.667, 0.333, 0.179): 3 Ni at 1.98 Å, 3 Mn at 2.03 Å

b) Pbam, 50.0 Å³ per formula unit, relative energy 0 meV/atom; a = 5.059 Å, b = 13.633 Å, c = 2.897 Å
   Mn (0.033, 0.210, 0.500): 3 N at 1.84–1.93 Å, 1 Ni at 2.49 Å, 2 Mn at 2.76 Å
   Ni (0.779, 0.959, 0.500): 3 N at 1.84–1.96 Å, 1 Mn at 2.49 Å
   Ni (0.372, 0.876, 0.000): 4 N at 1.92–1.94 Å
   N (0.894, 0.337, 0.500): 3 Ni at 1.88–1.94 Å, 2 Mn at 1.88–1.93 Å
   N (0.859, 0.091, 0.500): 4 Ni at 1.84–1.96 Å, 1 Mn at 1.84 Å


## Polymorphs of Ni2Mo3N (±4 kJ/mol)

A) P4_132, 72.2 Å³ per formula unit, relative energy 0.0 kJ/mol; a = 6.611 Å
   Ni (0.933, 0.567, 0.433): 3 Ni at 2.46 Å, 9 Mo at 2.72–2.81 Å
   Mo (0.201, 0.451, 0.125): 2 N at 2.08 Å, 6 Ni at 2.72–2.81 Å, 6 Mo at 2.76–2.82 Å
   N (0.875, 0.125, 0.625): 6 Mo at 2.08 Å
B) P4_132, 77.4 Å³ per formula unit, relative energy 175.5 kJ/mol; a = 6.765 Å
   Ni (0.046, 0.954, 0.454): 1 N at 2.00 Å
   Mo (0.171, 0.579, 0.375): 1 N at 1.95 Å, 4 Mo at 2.64 Å
   N (0.875, 0.125, 0.625): 3 Mo at 1.95 Å, 2 Ni at 2.00 Å


## Polymorphs of Ni2S3O12 (±7 meV/atom)

A) R-3, 197.1 Å³ per formula unit, energy above the lowest 0 meV/atom
   Ni: 6 O at 1.84–2.03 Å
   S: 4 O at 1.44–1.53 Å
   O: 1 S at 1.44–1.53 Å, 1 Ni at 1.84–2.03 Å

B) C2/c, 206.0 Å³ per formula unit, energy above the lowest 81 meV/atom
   Ni: 6 O at 1.95–2.15 Å
   S: 4 O at 1.43–1.50 Å
   O: 1 S at 1.43–1.50 Å, 0 to 2 Ni at 1.95–2.15 Å

C) Pbca, 191.0 Å³ per formula unit, energy above the lowest 58 meV/atom
   Ni: 6 O at 1.87–2.18 Å
   S: 4 O at 1.44–1.52 Å
   O: 1 S at 1.44–1.52 Å, 0 to 2 Ni at 1.87–2.18 Å

D) P2_1/c, 185.2 Å³ per formula unit, energy above the lowest 29 meV/atom
   Ni: 6 O at 1.84–2.18 Å
   S: 4 O at 1.44–1.50 Å
   O: 1 S at 1.44–1.50 Å, 1 Ni at 1.84–2.18 Å


## Polymorphs of Ni2Si (±0.5 kcal/mol)

A) Pnma, 32.5 Å³ per formula unit, relative energy 0.0 kcal/mol; a = 4.974 Å, b = 3.712 Å, c = 7.036 Å
   Si (0.288, 0.750, 0.614): 10 Ni at 2.30–2.72 Å
   Ni (0.458, 0.750, 0.294): 5 Si at 2.34–2.56 Å, 8 Ni at 2.56–2.70 Å
   Ni (0.329, 0.750, 0.940): 5 Si at 2.30–2.72 Å, 8 Ni at 2.56–2.70 Å

B) P6_3/mmc, 32.5 Å³ per formula unit, relative energy 2.9 kcal/mol; a = 3.887 Å, c = 4.962 Å
   Si (0.667, 0.333, 0.250): 11 Ni at 2.24–2.56 Å
   Ni (0.333, 0.667, 0.250): 5 Si at 2.24–2.48 Å, 6 Ni at 2.56 Å
   Ni (0.000, 0.000, 0.500): 8 Ni at 2.48–2.56 Å, 6 Si at 2.56 Å


## Polymorphs of Ni3Al5O12 (±7 meV/atom)

A) P1, 188.6 Å³ per formula unit, energy above the lowest 7 meV/atom
   Al: 4 to 6 O at 1.74–2.00 Å
   Ni: 4 to 6 O at 1.81–2.07 Å
   O: 1 to 3 Al at 1.74–2.00 Å, 0 to 2 Ni at 1.81–2.07 Å

B) C2/m, 186.2 Å³ per formula unit, energy above the lowest 0 meV/atom
   Al: 4 to 6 O at 1.75–2.00 Å
   Ni: 6 O at 1.84–2.03 Å
   O: 1 to 3 Al at 1.75–2.00 Å, 1 to 2 Ni at 1.84–2.03 Å